## Crystal structures (calculated, ±0.05 eV/atom)

Tm2AlSi2
Space group Immm (No. 71), 10 atoms in the conventional cell
Cell: a = 4.017 Å, b = 5.649 Å, c = 8.483 Å
Tm ×4 at 0.0000 0.0000 0.2110; neighbours 6 Si at 2.94 Å, 4 Al at 3.17–3.34 Å, 7 Tm at 3.53–4.02 Å
Al ×2 at 0.0000 0.5000 0.0000; neighbours 4 Si at 2.59 Å, 8 Tm at 3.17–3.34 Å
Si ×4 at 0.5000 0.7896 0.0000; neighbours 1 Si at 2.38 Å, 2 Al at 2.59 Å, 6 Tm at 2.94 Å
Volume 96.2 Å³ per formula unit, formation energy -0.757 eV/atom

MgUMo4O16
Space group P2/c (No. 13), 44 atoms in the conventional cell
Cell: a = 7.895 Å, b = 6.487 Å, c = 13.801 Å, β = 124.51 °
Mg ×2 at 0.5000 0.7153 0.2500; neighbours 7 O at 2.12–2.27 Å
U ×2 at 0.0000 0.2861 0.7500; neighbours 7 O at 1.83–2.31 Å
Mo ×4 at 0.2035 0.8227 0.9125; neighbours 6 O at 1.72–2.24 Å
Mo ×4 at 0.6930 0.8225 0.9015; neighbours 6 O at 1.71–2.24 Å
O ×4 at 0.1899 0.8526 0.4355; neighbours 2 Mo at 1.90–2.14 Å, 1 U at 2.29 Å
O ×4 at 0.0874 0.8476 0.5956; neighbours 2 Mo at 1.72–2.24 Å
O ×4 at 0.4119 0.8370 0.9035; neighbours 2 Mo at 1.72–2.24 Å
O ×2 at 0.5000 0.9444 0.7500; neighbours 2 Mo at 1.93 Å, 1 Mg at 2.21 Å
O ×4 at 0.2312 0.2905 0.7494; neighbours 1 U at 1.83 Å, 1 Mg at 2.12 Å
O ×4 at 0.6299 0.4322 0.3661; neighbours 1 Mo at 1.71 Å, 1 Mg at 2.27 Å
O ×4 at 0.3202 0.8398 0.0689; neighbours 2 Mo at 1.81–2.24 Å, 1 Mg at 2.21 Å
O ×4 at 0.1288 0.5643 0.8766; neighbours 1 Mo at 1.75 Å, 1 U at 2.31 Å
O ×2 at 0.0000 0.9310 0.7500; neighbours 2 Mo at 2.01 Å, 1 U at 2.30 Å
Volume 291.2 Å³ per formula unit, formation energy -2.343 eV/atom

Na6Sc4Zr4Si5S7O48
Space group P1 (No. 1), 222 atoms in the conventional cell
Cell: a = 8.851 Å, b = 15.407 Å, c = 22.620 Å, α = 90.06 °, β = 90.03 °, γ = 90.02 °
Na: neighbours 5 to 9 O at 2.24–3.03 Å
Zr: neighbours 6 O at 1.91–2.36 Å
Sc: neighbours 6 O at 1.88–2.40 Å
Si: neighbours 4 O at 1.58–1.66 Å
S: neighbours 4 O at 1.43–1.50 Å
O: neighbours 0 to 1 S at 1.43–1.50 Å, 0 to 1 Sc at 1.88–2.40 Å, 0 to 2 Na at 2.24–3.03 Å, 0 to 1 Zr at 1.91–2.36 Å, 0 to 1 Si at 1.58–1.66 Å
Volume 1028.2 Å³ per formula unit, formation energy -2.681 eV/atom